## Crystal structures (computed, from a machine-learned potential, ±1.2 kcal/mol per atom)

### Pb3AlH2OF9
Space group P-1 (No. 2), 32 atoms in the conventional cell
Cell: a = 5.611 Å, b = 5.835 Å, c = 12.574 Å, α = 99.03 °, β = 93.77 °, γ = 90.75 °
Al ×2 at 0.1997 0.3789 0.6928; neighbours 6 F at 1.78–1.83 Å
H ×2 at 0.4001 0.6593 0.4293; neighbours 1 O at 0.98 Å
H ×2 at 0.1716 0.7393 0.4872; neighbours 1 O at 0.98 Å
Pb ×2 at 0.6891 0.8799 0.6352; neighbours 6 F at 2.42–2.67 Å, 2 O at 2.64–2.66 Å
Pb ×2 at 0.2478 0.9463 0.8816; neighbours 8 F at 2.41–2.92 Å
Pb ×2 at 0.7311 0.4918 0.8836; neighbours 7 F at 2.38–2.66 Å
O ×2 at 0.3398 0.7796 0.4833; neighbours 2 H at 0.98 Å, 2 Pb at 2.64–2.66 Å
F ×2 at 0.9439 0.2221 0.7290; neighbours 1 Al at 1.81 Å, 2 Pb at 2.53–2.66 Å
F ×2 at 0.2696 0.4820 0.8366; neighbours 1 Al at 1.83 Å, 2 Pb at 2.62–2.69 Å
F ×2 at 0.1326 0.2818 0.5527; neighbours 1 Al at 1.78 Å, 1 Pb at 2.67 Å
F ×2 at 0.4750 0.5180 0.6667; neighbours 1 Al at 1.81 Å, 1 Pb at 2.51 Å
F ×2 at 0.3734 0.1234 0.7086; neighbours 1 Al at 1.82 Å, 2 Pb at 2.42–2.68 Å
F ×2 at 0.0333 0.6382 0.6927; neighbours 1 Al at 1.79 Å, 2 Pb at 2.54–2.92 Å
F ×2 at 0.4965 0.7604 0.0100; neighbours 4 Pb at 2.41–2.53 Å
F ×2 at 0.9948 0.7510 0.0032; neighbours 4 Pb at 2.38–2.61 Å
F ×2 at 0.6629 0.8692 0.8283; neighbours 3 Pb at 2.44–2.49 Å
Volume 202.8 Å³ per formula unit, formation energy -928 kcal/mol

---

### Al4HSi2O9F3
Space group Pc (No. 7), 38 atoms in the conventional cell
Cell: a = 4.641 Å, b = 8.810 Å, c = 9.555 Å, β = 119.05 °
Al ×2 at 0.5069 0.6192 0.4175; neighbours 5 O at 1.81–1.92 Å, 1 F at 1.81 Å
Al ×2 at 0.1723 0.6191 0.0794; neighbours 5 O at 1.80–1.93 Å, 1 F at 1.81 Å
Al ×2 at 0.8195 0.1182 0.4174; neighbours 2 F at 1.78 Å, 4 O at 1.88 Å
Al ×2 at 0.4844 0.1188 0.0817; neighbours 2 F at 1.79 Å, 4 O at 1.87–1.90 Å
Si ×2 at 0.8476 0.1891 0.7497; neighbours 4 O at 1.63 Å
Si ×2 at 0.1478 0.6927 0.7496; neighbours 4 O at 1.63–1.65 Å
H ×2 at 0.6714 0.5029 0.1614; neighbours 1 O at 0.96 Å
O ×2 at 0.7877 0.0060 0.7492; neighbours 1 Si at 1.64 Å, 2 Al at 1.89 Å
O ×2 at 0.4559 0.2188 0.2501; neighbours 1 Si at 1.63 Å, 2 Al at 1.89 Å
O ×2 at 0.1142 0.7419 0.9063; neighbours 1 Si at 1.64 Å, 2 Al at 1.88 Å
O ×2 at 0.8050 0.7423 0.5908; neighbours 1 Si at 1.64 Å, 2 Al at 1.90 Å
O ×2 at 0.1935 0.2371 0.9068; neighbours 1 Si at 1.63 Å, 2 Al at 1.87–1.89 Å
O ×2 at 0.8780 0.2389 0.5919; neighbours 1 Si at 1.64 Å, 2 Al at 1.88 Å
O ×2 at 0.5424 0.7188 0.2508; neighbours 1 Si at 1.64 Å, 2 Al at 1.89–1.92 Å
O ×2 at 0.4661 0.4966 0.0634; neighbours 1 H at 0.96 Å, 2 Al at 1.80 Å
O ×2 at 0.1883 0.5063 0.7488; neighbours 1 Si at 1.65 Å, 2 Al at 1.92 Å
F ×2 at 0.1528 0.9980 0.0570; neighbours 2 Al at 1.79 Å
F ×2 at 0.5380 0.9986 0.4426; neighbours 2 Al at 1.78 Å
F ×2 at 0.8380 0.4970 0.4359; neighbours 2 Al at 1.81 Å
Volume 170.8 Å³ per formula unit, formation energy -1463 kcal/mol